# Relaxed crystal structure (calculated, machine-learned potential, ±3 kJ/mol per atom)

### NS
Space group P1 (No. 1), 32 atoms in the conventional cell
Cell: a = 5.905 Å, b = 7.461 Å, c = 12.587 Å, α = 89.52 °, β = 89.80 °, γ = 89.94 °
S ×1 at 0.7717 0.7486 0.8736
S ×1 at 0.7306 0.2540 0.6294
S ×1 at 0.2040 0.2398 0.3796
S ×1 at 0.2878 0.7544 0.1329
S ×1 at 0.2225 0.2512 0.1385
S ×1 at 0.2840 0.7380 0.3739
S ×1 at 0.7873 0.7512 0.6325
S ×1 at 0.7096 0.2457 0.8704
S ×1 at 0.2084 0.5241 0.8640
S ×1 at 0.2947 0.0290 0.6353
S ×1 at 0.7769 0.4733 0.3610
S ×1 at 0.7113 0.9930 0.1244
S ×1 at 0.8011 0.4909 0.1202
S ×1 at 0.7130 0.9702 0.3652
S ×1 at 0.2163 0.5190 0.6231
S ×1 at 0.2806 0.0134 0.8761
N ×1 at 0.7082 0.7805 0.7473
N ×1 at 0.7911 0.2803 0.7562
N ×1 at 0.2856 0.2159 0.2550
N ×1 at 0.2141 0.7167 0.2480
N ×1 at 0.2882 0.4953 0.7492
N ×1 at 0.2115 0.9956 0.7495
N ×1 at 0.7124 0.5067 0.2445
N ×1 at 0.7884 0.0064 0.2501
N ×1 at 0.9967 0.6272 0.8977
N ×1 at 0.5071 0.1336 0.6035
N ×1 at 0.9860 0.3703 0.3995
N ×1 at 0.5009 0.8574 0.0991
N ×1 at 0.0125 0.3529 0.0996
N ×1 at 0.5012 0.8657 0.3990
N ×1 at 0.0030 0.6534 0.5988
N ×1 at 0.4932 0.1464 0.9026
Volume 34.7 Å³ per formula unit, formation energy 155 kJ/mol